Relaxed crystal structure (calculated, ±3 kJ/mol per atom)

Na2B4O11
Space group P1 (No. 1), 68 atoms in the conventional cell
Cell: a = 5.718 Å, b = 11.470 Å, c = 13.963 Å, α = 89.91 °, β = 79.38 °, γ = 87.96 °
Na: neighbours 6 to 8 O at 2.16–2.89 Å
B: neighbours 3 to 4 O at 1.32–1.57 Å
O: neighbours 0 to 2 B at 1.32–1.57 Å, 0 to 3 Na at 2.16–2.89 Å, 0 to 1 O at 1.20–1.47 Å
Volume 224.9 Å³ per formula unit, formation energy −3131 kJ/mol


Relaxed crystal structures (±0.05 eV per atom)

H2Si2O3
Space group P1 (No. 1), 70 atoms in the conventional cell
Cell: a = 8.484 Å, b = 9.826 Å, c = 12.327 Å, α = 82.72 °, β = 69.92 °, γ = 64.61 °
Si: neighbours 2 to 3 O at 1.59–1.96 Å, 0 to 1 Si at 2.65 Å, 0 to 1 H at 1.46 Å
H: neighbours 0 to 1 O at 0.97–1.01 Å, 0 to 1 Si at 1.46 Å
O: neighbours 0 to 1 H at 0.97–1.01 Å, 1 to 2 Si at 1.59–1.96 Å
Volume 87.2 Å³ per formula unit, formation energy -9.75 eV per formula unit

NiP4O12
Space group Pnma (No. 62), 68 atoms in the conventional cell
Cell: a = 8.954 Å, b = 8.897 Å, c = 10.199 Å
Ni ×4 at 0.0170 0.2500 0.7082; neighbours 6 O at 1.87–2.07 Å
P ×4 at 0.1844 0.7500 0.8973; neighbours 4 O at 1.48–1.57 Å
P ×8 at 0.2075 0.5517 0.1200; neighbours 4 O at 1.49–1.60 Å
P ×4 at 0.2379 0.2500 0.9935; neighbours 4 O at 1.47–1.61 Å
O ×8 at 0.1060 0.5932 0.2296; neighbours 1 P at 1.49 Å, 1 Ni at 1.89 Å
O ×4 at 0.1000 0.7500 0.7721; neighbours 1 P at 1.48 Å
O ×4 at 0.1012 0.7500 0.4638; neighbours 1 P at 1.47 Å, 1 Ni at 2.05 Å
O ×4 at 0.1266 0.2500 0.8868; neighbours 1 P at 1.48 Å, 1 Ni at 2.07 Å
O ×8 at 0.1325 0.0984 0.6310; neighbours 1 P at 1.50 Å, 1 Ni at 1.87 Å
O ×8 at 0.1412 0.6114 0.9844; neighbours 2 P at 1.57–1.60 Å
O ×4 at 0.1546 0.2500 0.3556; neighbours 1 P at 1.50 Å
O ×8 at 0.1963 0.1194 0.0966; neighbours 2 P at 1.54–1.61 Å
Volume 203.1 Å³ per formula unit, formation energy -32.89 eV per formula unit